## Reaction energies between solids at 0 K (computed)

Sc2S3 + 2 LuCl3 ⟶ 2 ScCl3 + Lu2S3   -55 ± 30 kJ/mol
AlBr3 + ScF3 ⟶ AlF3 + ScBr3   -76 ± 6 kJ/mol
3 MgSe + 2 LaCl3 ⟶ 3 MgCl2 + La2Se3   -9 ± 40 kJ/mol
2 AgBr + SrI2 ⟶ 2 AgI + SrBr2   -79 ± 5 kJ/mol
6 NaF + Nd2Se3 ⟶ 3 Na2Se + 2 NdF3   22 ± 50 kJ/mol
2 ScI3 + Nd2Te3 ⟶ Sc2Te3 + 2 NdI3   -44 ± 40 kJ/mol
2 NaBr + K2Te ⟶ Na2Te + 2 KBr   -42 ± 20 kJ/mol
6 Na2Te + Hf3N4 ⟶ 4 Na3N + 3 HfTe2   2576 ± 80 kJ/mol
ScBr3 + YCl3 ⟶ ScCl3 + YBr3   -56 ± 6 kJ/mol
Ag2Te + CaBr2 ⟶ 2 AgBr + CaTe   151 ± 17 kJ/mol

* * *

Sc2S3 + Tb2S3 -> 2 TbScS3
Formation energies (kJ/mol): Sc2S3 -1068; Tb2S3 -1156; TbScS3 -1114.
ΔE = 2×(-1114) − 1×(-1068) − 1×(-1156) = -4 ± 20 kJ/mol

GeO2 + 3 PbO -> Pb3GeO5
Formation energies (kJ/mol): GeO2 -580.0; PbO -217.4; Pb3GeO5 -1251.5.
ΔE = 1×(-1251.5) − 1×(-580.0) − 3×(-217.4) ≈ -19 ± 14 kJ/mol

3 P2O5 + Dy2O3 -> 2 DyP3O9
Formation energies (kJ/mol): P2O5 -1522; Dy2O3 -1871; DyP3O9 -3571.
ΔE = 2×(-3571) − 3×(-1522) − 1×(-1871) = -705 ± 40 kJ/mol

TiO2 + Tm2O3 -> Tm2TiO5
Formation energies (kJ/mol): TiO2 -949; Tm2O3 -1901; Tm2TiO5 -2898.
ΔE = 1×(-2898) − 1×(-949) − 1×(-1901) = -48 ± 13 kJ/mol

* * *

## Lowest-energy products of mixtures of solids, 0 K

Sc2S3 + Lu2S3: no products of lower energy found
BeI2 + Co: no products of lower energy found
DyF3 + NbF5: no products of lower energy found
VF5 + UF6: no products of lower energy found
8 IrTe2 + 3 SnTe → 2 Ir3Te8 + Ir2Sn3Te3   -61 ± 90 kJ/mol
2 IrCl3 + 3 Ca → 2 Ir + 3 CaCl2   -1889 ± 20 kJ/mol

* * *

Sc2S3 + 2 Er ⟶ Sc + 2 ErS + ScS   -205 ± 20 kJ/mol
Ce2Se3 + HfSe2 ⟶ Ce2HfSe5   -29 ± 20 kJ/mol
4 As2O3 + 8 Tl2O ⟶ 3 As + Tl + 5 Tl3AsO4   -547 ± 80 kJ/mol